Relaxed crystal structures (calculated, ±1.2 kcal/mol per atom)

### MgCe4Ru
Space group F-43m (No. 216), 96 atoms in the conventional cell
Cell: a = 13.959 Å
Ce ×16 at 0.8452 0.6548 0.8452
Ce ×24 at 0.7500 0.9394 0.2500
Ce ×24 at 0.0000 0.8117 0.0000
Mg ×16 at 0.0785 0.5785 0.9215
Ru ×16 at 0.1375 0.3625 0.6375
Volume 170.0 Å³ per formula unit, formation energy -24 kcal/mol
Same arrangement of atoms: MgHo4Ru, MgNd4Ru, MgPr4Co, MgY4Rh

---

### Cs4MgZr3P6O24
Space group P2_1 (No. 4), 76 atoms in the conventional cell
Cell: a = 10.263 Å, b = 10.259 Å, c = 10.274 Å, β = 90.13 °
Cs ×2 at 0.8130 0.9342 0.0645
Cs ×2 at 0.9526 0.2080 0.7175
Cs ×2 at 0.3229 0.0701 0.4284
Cs ×2 at 0.4635 0.7918 0.8032
Mg ×2 at 0.3960 0.6449 0.1441
Zr ×2 at 0.8325 0.5862 0.9149
Zr ×2 at 0.8908 0.3575 0.3559
Zr ×2 at 0.3402 0.4132 0.5886
P ×2 at 0.7893 0.8776 0.7280
P ×2 at 0.8738 0.2703 0.0395
P ×2 at 0.9785 0.0410 0.3739
P ×2 at 0.2965 0.1243 0.7700
P ×2 at 0.3731 0.7286 0.4540
P ×2 at 0.4809 0.9554 0.1204
O ×2 at 0.7547 0.6433 0.0901
O ×2 at 0.7744 0.7465 0.8020
O ×2 at 0.7712 0.2055 0.9589
O ×2 at 0.7948 0.5223 0.2957
O ×2 at 0.8382 0.9951 0.3546
O ×2 at 0.8371 0.2685 0.1854
O ×2 at 0.8960 0.4133 0.9976
O ×2 at 0.9357 0.9126 0.7282
O ×2 at 0.9548 0.4571 0.5219
O ×2 at 0.9452 0.5234 0.7531
O ×2 at 0.9819 0.1837 0.4166
O ×2 at 0.0051 0.1972 0.0252
O ×2 at 0.2541 0.3550 0.4140
O ×2 at 0.2728 0.2530 0.6948
O ×2 at 0.2708 0.7949 0.5437
O ×2 at 0.2891 0.4813 0.2065
O ×2 at 0.3380 0.0043 0.1430
O ×2 at 0.3308 0.7348 0.3152
O ×2 at 0.3922 0.5887 0.5053
O ×2 at 0.4350 0.0809 0.7631
O ×2 at 0.4547 0.5417 0.9791
O ×2 at 0.4472 0.4765 0.7455
O ×2 at 0.4841 0.8132 0.0862
O ×2 at 0.5021 0.8040 0.4778
Volume 540.8 Å³ per formula unit, formation energy -2629 kcal/mol